## Crystal structures (computed, ±0.03 eV/atom)

### CaFe3O7
Space group P2_1/c (No. 14), 44 atoms in the conventional cell
Cell: a = 4.774 Å, b = 10.435 Å, c = 10.014 Å, β = 106.41 °
Ca ×4 at 0.1559 0.9238 0.6616; neighbours 8 O at 2.27–2.83 Å
Fe ×4 at 0.0559 0.3762 0.5586; neighbours 6 O at 1.93–2.23 Å
Fe ×4 at 0.5910 0.1973 0.6002; neighbours 6 O at 1.70–1.96 Å
Fe ×4 at 0.3040 0.1923 0.8292; neighbours 6 O at 1.77–2.26 Å
O ×4 at 0.5699 0.6639 0.3118; neighbours 3 Fe at 1.93–2.26 Å, 1 Ca at 2.31 Å
O ×4 at 0.3281 0.7029 0.5416; neighbours 3 Fe at 1.87–2.00 Å, 1 Ca at 2.83 Å
O ×4 at 0.0496 0.7424 0.2944; neighbours 3 Fe at 1.85–2.09 Å, 1 Ca at 2.33 Å
O ×4 at 0.7791 0.7924 0.5337; neighbours 3 Fe at 1.86–2.23 Å, 1 Ca at 2.34 Å
O ×4 at 0.5517 0.5983 0.7830; neighbours 2 Fe at 1.77–1.83 Å, 1 Ca at 2.27 Å
O ×4 at 0.8904 0.9619 0.1070; neighbours 3 Fe at 1.96–2.05 Å, 1 Ca at 2.67 Å
O ×4 at 0.2528 0.5644 0.9470; neighbours 1 Fe at 1.70 Å, 2 Ca at 2.33–2.44 Å
Volume 119.6 Å³ per formula unit, formation energy -1.652 eV/atom

### CaFe2O4
Space group Fd-3m (No. 227), 56 atoms in the conventional cell, origin choice 2
Cell: a = 8.758 Å
Ca ×8 at 0.6250 0.1250 0.6250; neighbours 4 O at 2.17 Å
Fe ×16 at 0.0000 0.7500 0.2500; neighbours 6 O at 2.04 Å
O ×32 at 0.0181 0.7319 0.0181; neighbours 3 Fe at 2.04 Å, 1 Ca at 2.17 Å
Volume 84.0 Å³ per formula unit, formation energy -2.123 eV/atom
Same arrangement of atoms: ZnCr2Se4, CdCo2O4, CoGa2O4, ZnIr2O4